## Ca4Mn3TiO10 polymorphs (computed, ±3 kcal/mol)

a) P1, 227.4 Å³ per formula unit, energy above the lowest 1.5 kcal/mol
   Ca: 7 to 9 O at 2.17–3.12 Å
   Ti: 4 to 6 O at 1.76–2.43 Å
   Mn: 4 to 6 O at 1.85–2.26 Å
   O: 0 to 2 Mn at 1.85–2.26 Å, 2 to 4 Ca at 2.17–3.12 Å, 0 to 2 Ti at 1.76–2.43 Å
b) P1, 230.4 Å³ per formula unit, energy above the lowest 0.0 kcal/mol
   Ca: 6 to 9 O at 2.28–3.13 Å
   Ti: 4 O at 1.77–1.88 Å
   Mn: 5 to 6 O at 1.86–2.32 Å
   O: 0 to 2 Ti at 1.77–1.88 Å, 0 to 2 Mn at 1.86–2.32 Å, 2 to 4 Ca at 2.28–3.13 Å